Crystal structure (calculated, machine-learned potential, ±0.7 kcal/mol per atom)

LiMnCPO7
Space group P2_1/c (No. 14), 44 atoms in the conventional cell
Cell: a = 9.658 Å, b = 6.070 Å, c = 10.078 Å, β = 117.88 °
Li ×4 at 0.7144 0.5169 0.9661; neighbours 5 O at 1.87–2.36 Å
Mn ×4 at 0.8411 0.7462 0.8164; neighbours 6 O at 1.86–1.91 Å, 1 C at 2.35 Å
P ×4 at 0.9321 0.2548 0.8298; neighbours 4 O at 1.52–1.54 Å
C ×4 at 0.5732 0.7191 0.1489; neighbours 3 O at 1.21–1.33 Å, 1 Mn at 2.35 Å
O ×4 at 0.6342 0.7503 0.7950; neighbours 1 C at 1.32 Å, 1 Mn at 1.91 Å, 1 Li at 2.08 Å
O ×4 at 0.5642 0.3029 0.9387; neighbours 1 C at 1.21 Å, 1 Li at 1.87 Å
O ×4 at 0.6893 0.7135 0.1136; neighbours 1 C at 1.33 Å, 1 Mn at 1.89 Å, 1 Li at 2.01 Å
O ×4 at 0.8539 0.0483 0.8483; neighbours 1 P at 1.52 Å, 1 Mn at 1.86 Å
O ×4 at 0.8104 0.4388 0.7950; neighbours 1 P at 1.54 Å, 1 Mn at 1.89 Å, 1 Li at 2.36 Å
O ×4 at 0.9182 0.6919 0.0256; neighbours 1 P at 1.53 Å, 1 Mn at 1.91 Å, 1 Li at 2.06 Å
O ×4 at 0.9728 0.2686 0.2003; neighbours 1 P at 1.54 Å, 1 Mn at 1.88 Å
Volume 130.5 Å³ per formula unit, formation energy -514 kcal/mol